## Crystal structures (calculated, ±6 kJ/mol per atom)

### K4CoTi3P6O24
Space group P2_1 (No. 4), 76 atoms in the conventional cell
Cell: a = 9.821 Å, b = 9.809 Å, c = 9.833 Å, β = 90.19 °
K ×2 at 0.0532 0.0487 0.7852
K ×2 at 0.3216 0.6828 0.9333
K ×2 at 0.4610 0.9561 0.3046
K ×2 at 0.1914 0.3127 0.4393
Ti ×2 at 0.8916 0.3902 0.8566
Ti ×2 at 0.6588 0.8384 0.9116
Ti ×2 at 0.8320 0.1647 0.4125
Co ×2 at 0.6057 0.6046 0.3559
P ×2 at 0.2106 0.3823 0.7777
P ×2 at 0.9729 0.7100 0.8707
P ×2 at 0.3735 0.0205 0.9600
P ×2 at 0.2923 0.6262 0.2727
P ×2 at 0.5206 0.2927 0.3740
P ×2 at 0.1159 0.9707 0.4571
O ×2 at 0.5379 0.7767 0.7733
O ×2 at 0.0591 0.3406 0.7691
O ×2 at 0.8139 0.2195 0.7995
O ×2 at 0.7232 0.9877 0.7996
O ×2 at 0.3218 0.0043 0.8176
O ×2 at 0.8253 0.7520 0.8461
O ×2 at 0.2460 0.3993 0.9290
O ×2 at 0.9786 0.5622 0.9210
O ×2 at 0.7251 0.4475 0.9404
O ×2 at 0.5126 0.9520 0.9866
O ×2 at 0.0437 0.8020 0.9758
O ×2 at 0.6103 0.6705 0.9991
O ×2 at 0.9500 0.2307 0.2625
O ×2 at 0.4318 0.6861 0.2594
O ×2 at 0.7041 0.7807 0.2961
O ×2 at 0.7662 0.0233 0.2876
O ×2 at 0.1679 0.9765 0.3083
O ×2 at 0.6745 0.2562 0.3593
O ×2 at 0.2488 0.6036 0.4209
O ×2 at 0.5049 0.4362 0.4249
O ×2 at 0.7887 0.5443 0.4501
O ×2 at 0.9751 0.0379 0.4664
O ×2 at 0.4469 0.1897 0.4592
O ×2 at 0.9060 0.3199 0.5052
Volume 473.6 Å³ per formula unit, formation energy -10012 kJ/mol

---

### ThRh
Space group Cmcm (No. 63), 8 atoms in the conventional cell
Cell: a = 3.862 Å, b = 11.307 Å, c = 4.163 Å
Th ×4 at 0.5000 0.1363 0.7500
Rh ×4 at 0.5000 0.4038 0.7500
Volume 45.4 Å³ per formula unit, formation energy -175 kJ/mol

---

### GdRhIn5
Space group P4/mmm (No. 123), 7 atoms in the conventional cell
Cell: a = 4.570 Å, c = 7.404 Å
Gd ×1 at 0.0000 0.0000 0.0000
In ×4 at 0.0000 0.5000 0.3017
In ×1 at 0.5000 0.5000 0.0000
Rh ×1 at 0.0000 0.0000 0.5000
Volume 154.7 Å³ per formula unit, formation energy -378 kJ/mol

---

### Zr2N2O
Space group P1 (No. 1), 40 atoms in the conventional cell
Cell: a = 8.547 Å, b = 8.555 Å, c = 8.705 Å, α = 62.58 °, β = 77.76 °, γ = 61.47 °
Zr ×1 at 0.0320 0.4349 0.4688
Zr ×1 at 0.0505 0.2797 0.9874
Zr ×1 at 0.7280 0.6539 0.2766
Zr ×1 at 0.7630 0.0356 0.2506
Zr ×1 at 0.3234 0.2947 0.2256
Zr ×1 at 0.1910 0.7852 0.2503
Zr ×1 at 0.4371 0.8492 0.4977
Zr ×1 at 0.5093 0.0559 0.9695
Zr ×1 at 0.9886 0.0665 0.4842
Zr ×1 at 0.5290 0.6016 0.0283
Zr ×1 at 0.5618 0.3224 0.4639
Zr ×1 at 0.7599 0.7366 0.7197
Zr ×1 at 0.7837 0.2800 0.7566
Zr ×1 at 0.2177 0.9970 0.7861
Zr ×1 at 0.2711 0.5456 0.7707
Zr ×1 at 0.9689 0.7502 0.9939
N ×1 at 0.9967 0.0727 0.2299
N ×1 at 0.0346 0.2881 0.7420
N ×1 at 0.5568 0.3175 0.2134
N ×1 at 0.7426 0.0079 0.5181
N ×1 at 0.5340 0.9716 0.2489
N ×1 at 0.0145 0.5923 0.8160
N ×1 at 0.2830 1.0000 0.0088
N ×1 at 0.6969 0.7660 0.9824
N ×1 at 0.2402 0.7371 0.0231
N ×1 at 0.2299 0.1206 0.4798
N ×1 at 0.8029 0.3413 0.4749
N ×1 at 0.4726 0.7796 0.7519
N ×1 at 0.2658 0.5778 0.9964
N ×1 at 0.9461 0.7441 0.2688
N ×1 at 0.5066 0.3107 0.7220
N ×1 at 0.9949 0.9733 0.7522
O ×1 at 0.4903 0.6231 0.2766
O ×1 at 0.7599 0.4316 0.9171
O ×1 at 0.2438 0.7618 0.5100
O ×1 at 0.7601 0.0660 0.9866
O ×1 at 0.2750 0.4546 0.3989
O ×1 at 0.2892 0.2914 0.0007
O ×1 at 0.0172 0.4494 0.2025
O ×1 at 0.7314 0.6325 0.5490
Volume 62.0 Å³ per formula unit, formation energy -1013 kJ/mol